# Polymorphs of MgSn2 (calculated, ±1.9 kJ/mol)

1) Cmmm, 73.6 Å³ per formula unit, energy above the lowest 0.0 kJ/mol; a = 3.388 Å, b = 13.651 Å, c = 3.184 Å
   Mg (0.000, 0.000, 0.000): 8 Sn at 3.12 Å, 4 Mg at 3.18–3.39 Å
   Sn (0.500, 0.847, 0.500): 4 Mg at 3.12 Å, 6 Sn at 3.15–3.39 Å

2) R32, 73.5 Å³ per formula unit, energy above the lowest 15.2 kJ/mol; a = 5.722 Å, c = 15.560 Å
   Mg (0.333, 0.667, 0.837): 9 Sn at 3.18–3.30 Å, 3 Mg at 3.31 Å
   Sn (0.659, 0.992, 0.667): 4 Mg at 3.18–3.24 Å, 8 Sn at 3.23–3.34 Å
   Sn (0.667, 0.333, 0.833): 6 Sn at 3.23 Å, 6 Mg at 3.30 Å

3) Amm2, 73.9 Å³ per formula unit, energy above the lowest 15.7 kJ/mol; a = 5.109 Å, b = 3.346 Å, c = 17.286 Å
   Mg (0.500, 0.000, 0.887): 8 Sn at 3.18–3.36 Å, 4 Mg at 3.34 Å
   Mg (0.500, 0.500, 0.720): 8 Sn at 3.15–3.29 Å, 4 Mg at 3.34 Å
   Sn (0.000, 0.000, 0.997): 2 Mg at 3.19 Å, 8 Sn at 3.22–3.35 Å
   Sn (0.000, 0.000, 0.674): 4 Mg at 3.15 Å, 6 Sn at 3.25–3.35 Å
   Sn (0.000, 0.500, 0.835): 6 Mg at 3.18–3.25 Å, 6 Sn at 3.25–3.35 Å
   Sn (0.500, 0.000, 0.556): 8 Sn at 3.22–3.35 Å, 4 Mg at 3.29–3.36 Å

4) P6_3/mmc, 74.2 Å³ per formula unit, energy above the lowest 19.9 kJ/mol; a = 3.325 Å, c = 15.499 Å
   Mg (0.667, 0.333, 0.250): 6 Sn at 3.14 Å, 6 Mg at 3.32 Å
   Sn (0.333, 0.667, 0.410): 3 Mg at 3.14 Å, 9 Sn at 3.32–3.39 Å

* * *

# Polymorphs of MgSn2O4 (±5 kJ/mol)

1) P1, 113.7 Å³ per formula unit, energy above the lowest 12.0 kJ/mol; a = 6.147 Å, b = 6.147 Å, c = 7.722 Å, α = 67.7 °, β = 67.1 °, γ = 60.5 °
   Mg: 6 O at 2.02–2.35 Å
   Sn: 3 to 6 O at 2.01–2.17 Å
   O: 2 to 3 Sn at 2.01–2.17 Å, 1 to 2 Mg at 2.02–2.35 Å

2) P2_1/c, 92.0 Å³ per formula unit, energy above the lowest 0.0 kJ/mol; a = 3.169 Å, b = 16.252 Å, c = 7.231 Å, β = 98.7 °
   Mg: 5 O at 2.01–2.09 Å
   Sn: 4 to 6 O at 2.03–2.71 Å
   O: 0 to 2 Mg at 2.01–2.09 Å, 2 to 3 Sn at 2.03–2.71 Å

3) P1, 92.6 Å³ per formula unit, energy above the lowest 125.3 kJ/mol; a = 6.223 Å, b = 6.361 Å, c = 15.541 Å, α = 88.5 °, β = 86.0 °, γ = 64.9 °
   Mg: 4 to 6 O at 1.96–2.31 Å
   Sn: 4 to 6 O at 2.00–2.85 Å
   O: 2 to 4 Sn at 2.00–2.85 Å, 0 to 2 Mg at 1.96–2.31 Å